# Polymorphs of KTeIO9 (computed, machine-learned potential, ±7 meV/atom)

1) Pna2_1, 190.6 Å³ per formula unit, relative energy 0 meV/atom
   K: 10 O at 2.70–3.54 Å
   Te: 5 O at 1.79–2.05 Å, 1 I at 3.13 Å
   I: 4 O at 1.78–2.13 Å, 1 Te at 3.13 Å
   O: 0 to 1 Te at 1.79–2.05 Å, 0 to 1 I at 1.78–2.13 Å, 0 to 2 K at 2.70–3.54 Å, 0 to 1 O at 1.20–1.43 Å
2) Pna2_1, 176.6 Å³ per formula unit, relative energy 153 meV/atom
   K: 11 O at 2.56–3.48 Å
   Te: 6 O at 1.79–2.04 Å
   I: 4 O at 1.75–2.06 Å
   O: 0 to 1 O at 1.43 Å, 0 to 1 Te at 1.79–2.04 Å, 0 to 2 K at 2.56–3.48 Å, 0 to 1 I at 1.75–2.06 Å

# Polymorphs of TeI7 (±5 kJ/mol)

A) Fmmm, 410.2 Å³ per formula unit, relative energy 0.0 kJ/mol; a = 6.055 Å, b = 14.285 Å, c = 18.968 Å
   Te (0.500, 0.000, 0.000): 6 I at 2.92–3.03 Å
   I (0.500, 0.142, 0.889): 1 Te at 2.92 Å, 1 I at 3.06 Å
   I (0.000, 0.000, 0.000): 2 Te at 3.03 Å
   I (0.000, 0.250, 0.750): 4 I at 3.03–3.06 Å
B) P4/nmm, 444.3 Å³ per formula unit, relative energy 3.0 kJ/mol; a = 11.968 Å, c = 6.204 Å; origin choice 2
   Te (0.250, 0.250, 0.806): 5 I at 2.71–2.94 Å
   I (0.250, 0.494, 0.757): 1 Te at 2.94 Å, 1 I at 3.06 Å
   I (0.250, 0.250, 0.243): 1 Te at 2.71 Å
   I (0.750, 0.250, 0.750): 4 I at 3.06–3.10 Å
C) P4/nmm, 431.0 Å³ per formula unit, relative energy 3.2 kJ/mol; a = 11.945 Å, c = 6.041 Å; origin choice 2
   Te (0.250, 0.250, 0.746): 6 I at 2.93–3.02 Å
   I (0.250, 0.495, 0.747): 1 Te at 2.93 Å, 1 I at 3.05 Å
   I (0.250, 0.250, 0.247): 2 Te at 3.02 Å
   I (0.750, 0.250, 0.750): 4 I at 3.02–3.05 Å

# Lowest-energy products of mixtures of solids, 0 K

TiI4 + TcI4: no products of lower energy found
3 Na2O + 2 Sc = 6 Na + Sc2O3   -7.05 ± 0.2 eV

TiI4 + 4 Rb ⟶ Ti + 4 RbI   -226 ± 4 kcal/mol
GeF2 + 2 Na ⟶ Ge + 2 NaF   -126 ± 2 kcal/mol
SnSe + SiSe2: no products of lower energy found
2 AuF3 + 3 Co ⟶ 2 Au + 3 CoF2   -306 ± 5 kcal/mol
3 CdSe + Rb2Se ⟶ Rb2Cd3Se4   -20 ± 6 kcal/mol
HfBr4 + PdBr2: no products of lower energy found